## Crystal structures (calculated, ±4 kJ/mol per atom)

U5SiS4
Space group I4/m (No. 87), 20 atoms in the conventional cell
Cell: a = 8.790 Å, c = 5.551 Å
U ×8 at 0.1007 0.6961 0.5000; neighbours 5 S at 2.76–2.78 Å, 1 Si at 2.81 Å
U ×2 at 0.5000 0.5000 0.5000; neighbours 2 Si at 2.78 Å, 4 S at 2.78 Å
Si ×2 at 0.0000 0.0000 0.5000; neighbours 6 U at 2.78–2.81 Å
S ×8 at 0.8973 0.2987 0.0000; neighbours 6 U at 2.76–2.78 Å
Volume 214.4 Å³ per formula unit, formation energy -1448 kJ/mol

Y40Si13S27
Space group R3m (No. 160), 240 atoms in the conventional cell
Cell: a = 3.899 Å, c = 396.677 Å
Y: neighbours 0 to 6 Si at 2.79–2.91 Å, 0 to 6 S at 2.72–2.83 Å, 0 to 12 Y at 3.90–4.32 Å
Si: neighbours 6 Y at 2.79–2.91 Å
S: neighbours 6 Y at 2.72–2.83 Å
Volume 1740.7 Å³ per formula unit, formation energy -13435 kJ/mol

Y12Si5S28
Space group P1 (No. 1), 45 atoms in the conventional cell
Cell: a = 9.714 Å, b = 11.232 Å, c = 11.245 Å, α = 60.59 °, β = 64.42 °, γ = 64.39 °
Y ×1 at 0.2329 0.9294 0.7028; neighbours 8 S at 2.75–2.97 Å
Y ×1 at 0.2217 0.4664 0.1823; neighbours 8 S at 2.66–3.63 Å
Y ×1 at 0.6490 0.7034 0.4230; neighbours 8 S at 2.66–3.59 Å
Y ×1 at 0.6348 0.1844 0.9519; neighbours 8 S at 2.70–3.00 Å
Y ×1 at 0.1306 0.7492 0.4691; neighbours 8 S at 2.68–3.57 Å
Y ×1 at 0.1292 0.2334 0.0042; neighbours 8 S at 2.72–2.94 Å
Y ×1 at 0.7775 0.0412 0.3065; neighbours 8 S at 2.65–3.01 Å
Y ×1 at 0.7749 0.5715 0.7951; neighbours 8 S at 2.73–3.26 Å
Y ×1 at 0.3667 0.3165 0.5438; neighbours 8 S at 2.75–3.25 Å
Y ×1 at 0.3441 0.8080 0.0671; neighbours 8 S at 2.66–3.00 Å
Y ×1 at 0.8614 0.2728 0.5021; neighbours 8 S at 2.75–3.23 Å
Y ×1 at 0.8723 0.7613 0.0188; neighbours 8 S at 2.67–3.08 Å
Si ×1 at 0.3340 0.0877 0.2529; neighbours 4 S at 2.09–2.14 Å
Si ×1 at 0.3343 0.5799 0.7435; neighbours 4 S at 2.10–2.13 Å
Si ×1 at 0.6659 0.0057 0.6644; neighbours 4 S at 2.09–2.13 Å
Si ×1 at 0.6670 0.5042 0.1600; neighbours 4 S at 2.10–2.13 Å
Si ×1 at 0.0015 0.2265 0.7738; neighbours 6 S at 2.29–2.39 Å
S ×1 at 0.3321 0.9018 0.4351; neighbours 1 Si at 2.09 Å, 3 Y at 2.87–2.92 Å
S ×1 at 0.3345 0.3976 0.9308; neighbours 1 Si at 2.10 Å, 3 Y at 2.88–2.92 Å
S ×1 at 0.6735 0.3132 0.3394; neighbours 1 Si at 2.10 Å, 3 Y at 2.87–2.94 Å
S ×1 at 0.6604 0.8267 0.8543; neighbours 1 Si at 2.09 Å, 3 Y at 2.89–2.99 Å
S ×1 at 0.1070 0.2391 0.2536; neighbours 1 Si at 2.12 Å, 3 Y at 2.75–2.85 Å
S ×1 at 0.1025 0.7235 0.7396; neighbours 1 Si at 2.13 Å, 3 Y at 2.81–3.08 Å
S ×1 at 0.4713 0.2098 0.2239; neighbours 1 Si at 2.13 Å, 3 Y at 2.83–3.01 Å
S ×1 at 0.4880 0.6911 0.7071; neighbours 1 Si at 2.13 Å, 3 Y at 2.75–2.90 Å
S ×1 at 0.4131 0.0449 0.0647; neighbours 1 Si at 2.14 Å, 3 Y at 2.70–3.00 Å
S ×1 at 0.4227 0.5433 0.5526; neighbours 1 Si at 2.12 Å, 3 Y at 2.88–2.96 Å
S ×1 at 0.8952 0.0084 0.5194; neighbours 1 Si at 2.12 Å, 3 Y at 2.76–2.96 Å
S ×1 at 0.8976 0.5061 0.0141; neighbours 1 Si at 2.13 Å, 3 Y at 2.79–2.94 Å
S ×1 at 0.5194 0.0345 0.5506; neighbours 1 Si at 2.13 Å, 3 Y at 2.80–2.97 Å
S ×1 at 0.5264 0.5368 0.0395; neighbours 1 Si at 2.12 Å, 3 Y at 2.75–2.94 Å
S ×1 at 0.5793 0.1963 0.7035; neighbours 1 Si at 2.13 Å, 3 Y at 2.78–3.00 Å
S ×1 at 0.5800 0.6926 0.2016; neighbours 1 Si at 2.12 Å, 3 Y at 2.78–2.91 Å
S ×1 at 0.1392 0.2228 0.5504; neighbours 1 Si at 2.29 Å, 4 Y at 2.75–3.63 Å
S ×1 at 0.1670 0.7379 0.9960; neighbours 4 Y at 2.67–2.88 Å
S ×1 at 0.7368 0.9174 0.1798; neighbours 4 Y at 2.65–2.94 Å
S ×1 at 0.7742 0.3830 0.7063; neighbours 1 Si at 2.31 Å, 4 Y at 2.75–3.59 Å
S ×1 at 0.0930 0.9521 0.2161; neighbours 4 Y at 2.66–2.94 Å
S ×1 at 0.0902 0.4084 0.7311; neighbours 1 Si at 2.31 Å, 4 Y at 2.75–3.57 Å
S ×1 at 0.8389 0.7429 0.5142; neighbours 4 Y at 2.68–2.97 Å
S ×1 at 0.8494 0.2362 0.0013; neighbours 1 Si at 2.37 Å, 4 Y at 2.71–3.26 Å
S ×1 at 0.2365 0.0742 0.8412; neighbours 1 Si at 2.36 Å, 4 Y at 2.76–3.25 Å
S ×1 at 0.2567 0.5650 0.3366; neighbours 4 Y at 2.66–3.00 Å
S ×1 at 0.9131 0.0413 0.8076; neighbours 1 Si at 2.39 Å, 4 Y at 2.75–3.23 Å
S ×1 at 0.9038 0.5341 0.3057; neighbours 4 Y at 2.66–3.02 Å
Volume 925.4 Å³ per formula unit, formation energy -8229 kJ/mol

Y3SiS2
Space group Immm (No. 71), 12 atoms in the conventional cell
Cell: a = 3.970 Å, b = 5.592 Å, c = 11.911 Å
Y ×4 at 0.5000 0.5000 0.8351; neighbours 2 Si at 2.79 Å, 4 S at 2.80–2.82 Å
Y ×2 at 0.0000 0.0000 0.0000; neighbours 2 Si at 2.80 Å, 4 S at 2.81 Å
Si ×2 at 0.0000 0.5000 0.0000; neighbours 6 Y at 2.79 Å
S ×4 at 0.0000 0.5000 0.6674; neighbours 6 Y at 2.80–2.82 Å
Volume 132.2 Å³ per formula unit, formation energy -1091 kJ/mol

Y4SiS3
Space group I4/mmm (No. 139), 16 atoms in the conventional cell
Cell: a = 5.566 Å, c = 11.159 Å
Y ×4 at 0.5000 0.5000 0.2521; neighbours 1 Si at 2.77 Å, 5 S at 2.78–2.81 Å
Y ×4 at 0.0000 0.5000 0.5000; neighbours 2 Si at 2.78 Å, 4 S at 2.78 Å
Si ×2 at 0.5000 0.5000 0.5000; neighbours 6 Y at 2.77–2.78 Å
S ×2 at 0.5000 0.5000 0.0000; neighbours 6 Y at 2.78–2.81 Å
S ×4 at 0.5000 0.0000 0.2500; neighbours 6 Y at 2.78 Å
Volume 172.9 Å³ per formula unit, formation energy -1546 kJ/mol

Zr2SiS2
Space group R-3m (No. 166), 15 atoms in the conventional cell
Cell: a = 3.677 Å, c = 27.034 Å
Zr ×6 at 0.6667 0.3333 0.7287; neighbours 3 S at 2.54 Å, 3 Si at 2.70 Å
Si ×3 at 0.3333 0.6667 0.6667; neighbours 6 Zr at 2.70 Å
S ×6 at 0.3333 0.6667 0.8861; neighbours 3 Zr at 2.54 Å
Volume 105.5 Å³ per formula unit, formation energy -609 kJ/mol


## Crystal structure (±0.03 eV per atom)

### SmS2
Space group P2_1/c (No. 14), 12 atoms in the conventional cell
Cell: a = 7.919 Å, b = 3.959 Å, c = 7.894 Å, β = 90.02 °
Sm ×4 at 0.2760 0.7131 0.1297; neighbours 9 S at 2.79–3.08 Å
S ×4 at 0.0027 0.1596 0.1087; neighbours 1 S at 2.13 Å, 4 Sm at 2.80–3.08 Å
S ×4 at 0.6335 0.7387 0.1253; neighbours 5 Sm at 2.79–3.05 Å
Volume 61.9 Å³ per formula unit, formation energy -6.11 eV per formula unit